# Mixtures of solids and their lowest-energy products at 0 K (calculated, from a machine-learned potential)

EuI2 + Sn: no products of lower energy found

Er2O3 + Ni: no products of lower energy found

5 K2Te + 3 NiTe = 2 K5Te3 + Ni3Te2
Formation energies (eV): K2Te -3.557; NiTe -0.570; K5Te3 -9.173; Ni3Te2 -1.331.
ΔE = 2×(-9.173) + 1×(-1.331) − 5×(-3.557) − 3×(-0.570) ≈ -0.18 ± 0.6 eV

Ga2O3 + Nb2O5: no products of lower energy found

2 PrCl3 + 3 Eu = 2 Pr + 3 EuCl2
Formation energies (eV): PrCl3 -10.793; Eu 0.000; Pr 0.000; EuCl2 -8.556.
ΔE = 2×(0.000) + 3×(-8.556) − 2×(-10.793) − 3×(0.000) ≈ -4.08 ± 0.2 eV

HgO + Ag2O = Ag2HgO2
Formation energies (eV): HgO -0.93; Ag2O -0.36; Ag2HgO2 -1.34.
ΔE = 1×(-1.34) − 1×(-0.93) − 1×(-0.36) = -0.05 ± 0.08 eV

Dy2Te3 + BaTe = BaDy2Te4
Formation energies (eV): Dy2Te3 -8.2651; BaTe -4.2028; BaDy2Te4 -12.8034.
ΔE = 1×(-12.8034) − 1×(-8.2651) − 1×(-4.2028) ≈ -0.34 ± 0.2 eV

ErCl3 + PtCl2: no products of lower energy found

ZnS + CaS: no products of lower energy found

3 XeF4 + 4 Dy = 3 Xe + 4 DyF3
Formation energies (eV): XeF4 -2.721; Dy 0.000; Xe 0.000; DyF3 -17.613.
ΔE = 3×(0.000) + 4×(-17.613) − 3×(-2.721) − 4×(0.000) ≈ -62.29 ± 0.4 eV


TbI3 + Hg: no products of lower energy found
Ac2S3 + WS2: no products of lower energy found
4 CrO3 + 3 Os = 2 Cr2O3 + 3 OsO2   -185 ± 9 kcal/mol
HoBr3 + SnBr2: no products of lower energy found
2 PaBr5 + Ga = GaBr2 + 2 PaBr4   -25 ± 6 kcal/mol
PtSe2 + 6 Cu = PtCu3 + Cu3Se2   -15 ± 8 kcal/mol


CaF2 + Rh: no products of lower energy found
As2Te3 + 3 Mg → 2 As + 3 MgTe   -6.41 ± 0.3 eV
MnO2 + 2 Ca → Mn + 2 CaO   -7.67 ± 0.1 eV
RbF + LiF: no products of lower energy found
FeF3 + 3 Cs → Fe + 3 CsF   -6.94 ± 0.14 eV
As2Se3 + In2Se3: no products of lower energy found
6 HfSe2 + 8 Gd → Gd3Se4 + 5 GdSe + 3 Hf2Se   -16.94 ± 1 eV
ThCl4 + YbCl3: no products of lower energy found
Sb2O5 + In2O3 → 2 InSbO4   -1.48 ± 0.2 eV
2 NiBr2 + Th → 2 Ni + ThBr4   -5.55 ± 0.14 eV